Relaxed crystal structures (computed, machine-learned potential, ±0.7 kcal/mol per atom)

NaSb3O8
Space group Ibam (No. 72), 48 atoms in the conventional cell
Cell: a = 7.041 Å, b = 10.148 Å, c = 7.363 Å
Na ×4 at 0.5000 0.5000 0.7500
Sb ×8 at 0.2391 0.7481 0.0000
Sb ×4 at 0.0000 0.5000 0.2500
O ×16 at 0.2013 0.6364 0.2966
O ×8 at 0.1131 0.5788 0.0000
O ×8 at 0.5126 0.3362 0.0000
Volume 131.5 Å³ per formula unit, formation energy −445 kcal/mol

---

MgMo3WTe4Se2S2
Space group Cm (No. 8), 26 atoms in the conventional cell
Cell: a = 5.806 Å, b = 3.352 Å, c = 29.486 Å, β = 93.76 °
Mg ×2 at 0.5121 0.0000 0.1217
Te ×2 at 0.5513 0.0000 0.2282
Te ×2 at 0.9730 0.5000 0.0169
Te ×2 at 0.9308 0.5000 0.8901
Te ×2 at 0.5937 0.0000 0.3554
Mo ×2 at 0.7853 0.0000 0.9537
Mo ×2 at 0.6464 0.0000 0.5216
Mo ×2 at 0.8776 0.5000 0.7315
W ×2 at 0.7391 0.5000 0.2916
Se ×2 at 0.8316 0.5000 0.5774
Se ×2 at 0.7946 0.5000 0.4659
S ×2 at 0.6940 0.0000 0.6805
S ×2 at 0.7279 0.0000 0.7825
Volume 286.3 Å³ per formula unit, formation energy −129 kcal/mol

---

TlCo2Se2
Space group I4/mmm (No. 139), 10 atoms in the conventional cell
Cell: a = 3.810 Å, c = 13.513 Å
Tl ×2 at 0.5000 0.5000 0.5000
Co ×4 at 0.5000 0.0000 0.7500
Se ×4 at 0.0000 0.0000 0.6473
Volume 98.1 Å³ per formula unit, formation energy −31 kcal/mol